# Mixtures of solids and their lowest-energy products at 0 K (computed, from a machine-learned potential)

CeF4 + 2 Ba = Ce + 2 BaF2   -5.42 ± 0.14 eV
HgTe + Ga2Te3 = HgGa2Te4   -0.22 ± 0.2 eV
LuBr3 + TlBr3: no products of lower energy found
Cs2S + Y = 2 Cs + YS   -0.83 ± 0.14 eV

Np2O5 + 5 Be → 2 Np + 5 BeO
Formation energies (kJ/mol): Np2O5 -2175.2; Be 0.0; Np 0.0; BeO -610.8.
ΔE = 2×(0.0) + 5×(-610.8) − 1×(-2175.2) − 5×(0.0) ≈ -879 ± 20 kJ/mol

CuF2 + Ca → Cu + CaF2
Formation energies (kJ/mol): CuF2 -540; Ca 0; Cu 0; CaF2 -1233.
ΔE = 1×(0) + 1×(-1233) − 1×(-540) − 1×(0) = -693 ± 8 kJ/mol

MoO2 + Np → Mo + NpO2
Formation energies (kJ/mol): MoO2 -588; Np 0; Mo 0; NpO2 -1064.
ΔE = 1×(0) + 1×(-1064) − 1×(-588) − 1×(0) = -476 ± 8 kJ/mol

MgCl2 + CCl4: no products of lower energy found

Tb2S3 + Dy → DyS + 2 TbS
Formation energies (kJ/mol): Tb2S3 -1156.0; Dy 0.0; DyS -441.8; TbS -444.4.
ΔE = 1×(-441.8) + 2×(-444.4) − 1×(-1156.0) − 1×(0.0) ≈ -175 ± 20 kJ/mol

AlF3 + PuF4: no products of lower energy found

Lu2O3 + Li: no products of lower energy found

NaF + AgF: no products of lower energy found

4 CrF3 + 3 Zr → 4 Cr + 3 ZrF4
Formation energies (kJ/mol): CrF3 -1148.1; Zr 0.0; Cr 0.0; ZrF4 -1918.8.
ΔE = 4×(0.0) + 3×(-1918.8) − 4×(-1148.1) − 3×(0.0) ≈ -1164 ± 40 kJ/mol

Rb2Se + Al2Se3: no products of lower energy found

PuTe2 + BeTe: no products of lower energy found

RuS2 + BeS: no products of lower energy found

SbCl5 + BeCl2: no products of lower energy found